## Mixtures of solids and their lowest-energy products at 0 K (computed)

BeTe + Sc2Te3: no products of lower energy found

Y2Se3 + RuSe2: no products of lower energy found

Y2Se3 + Ho2Se3: no products of lower energy found

AlBr3 + WBr6: no products of lower energy found

ErI3 + Ni: no products of lower energy found

In2Se3 + 2 Al ⟶ 2 In + Al2Se3
Formation energies (kJ/mol): In2Se3 -318; Al 0; In 0; Al2Se3 -508.
ΔE = 2×(0) + 1×(-508) − 1×(-318) − 2×(0) = -190 ± 30 kJ/mol

SbBr3 + AsBr3: no products of lower energy found

2 LaBr3 + 3 Sm ⟶ 2 La + 3 SmBr2
Formation energies (kJ/mol): LaBr3 -885; Sm 0; La 0; SmBr2 -656.
ΔE = 2×(0) + 3×(-656) − 2×(-885) − 3×(0) = -198 ± 20 kJ/mol


## Reactions of solids, 0 K

2 BeTe + ZrBr4 = 2 BeBr2 + ZrTe2   -93 ± 30 kJ/mol
Li2Te + 2 RbI = 2 LiI + Rb2Te   131 ± 20 kJ/mol
3 Rb2O + Sc2Te3 = 3 Rb2Te + Sc2O3   -1279 ± 40 kJ/mol
3 CdS + 2 ScBr3 = 3 CdBr2 + Sc2S3   -98 ± 30 kJ/mol


3 BeTe + Lu2S3 ⟶ 3 BeS + Lu2Te3
Formation energies (eV): BeTe -1.117; Lu2S3 -11.690; BeS -2.671; Lu2Te3 -7.888.
ΔE = 3×(-2.671) + 1×(-7.888) − 3×(-1.117) − 1×(-11.690) ≈ -0.86 ± 0.3 eV

2 LiCl + K2Te ⟶ Li2Te + 2 KCl
Formation energies (eV): LiCl -4.25; K2Te -3.56; Li2Te -3.60; KCl -4.53.
ΔE = 1×(-3.60) + 2×(-4.53) − 2×(-4.25) − 1×(-3.56) = -0.60 ± 0.2 eV

BeTe + SrCl2 ⟶ BeCl2 + SrTe
Formation energies (eV): BeTe -1.117; SrCl2 -8.679; BeCl2 -5.191; SrTe -4.043.
ΔE = 1×(-5.191) + 1×(-4.043) − 1×(-1.117) − 1×(-8.679) ≈ 0.56 ± 0.15 eV

2 CsF + MgS ⟶ Cs2S + MgF2
Formation energies (eV): CsF -5.755420; MgS -3.491180; Cs2S -3.742980; MgF2 -11.684040.
ΔE = 1×(-3.742980) + 1×(-11.684040) − 2×(-5.755420) − 1×(-3.491180) ≈ -0.42 ± 0.14 eV

Rb2S + BaF2 ⟶ 2 RbF + BaS
Formation energies (eV): Rb2S -3.64; BaF2 -12.58; RbF -5.78; BaS -4.91.
ΔE = 2×(-5.78) + 1×(-4.91) − 1×(-3.64) − 1×(-12.58) = -0.25 ± 0.14 eV

BaI2 + ZnCl2 ⟶ BaCl2 + ZnI2
Formation energies (eV): BaI2 -6.325; ZnCl2 -4.353; BaCl2 -8.966; ZnI2 -2.251.
ΔE = 1×(-8.966) + 1×(-2.251) − 1×(-6.325) − 1×(-4.353) ≈ -0.54 ± 0.04 eV